# Crystal structures (computed, machine-learned potential, ±3 kJ/mol per atom)

BaMgMn4O8
Space group P1 (No. 1), 14 atoms in the conventional cell
Cell: a = 3.228 Å, b = 6.839 Å, c = 7.550 Å, α = 78.69 °, β = 88.98 °, γ = 80.31 °
Ba ×1 at 0.4287 0.9782 0.8718; neighbours 9 O at 2.51–3.35 Å
Mg ×1 at 0.7691 0.1177 0.2421; neighbours 5 O at 1.95–2.22 Å
Mn ×1 at 0.6483 0.5428 0.1758; neighbours 5 O at 1.88–2.24 Å, 1 Mn at 2.73 Å
Mn ×1 at 0.1001 0.5080 0.8486; neighbours 6 O at 1.89–2.43 Å
Mn ×1 at 0.3408 0.8170 0.4738; neighbours 6 O at 1.90–2.60 Å
Mn ×1 at 0.7770 0.3318 0.5222; neighbours 6 O at 1.87–2.49 Å, 1 Mn at 2.73 Å
O ×1 at 0.3245 0.9583 0.2289; neighbours 1 Mn at 1.91 Å, 2 Mg at 1.95 Å, 1 Ba at 2.69 Å
O ×1 at 0.4521 0.6781 0.7173; neighbours 3 Mn at 1.89–2.35 Å, 1 Ba at 2.54 Å
O ×1 at 0.7523 0.3456 0.0092; neighbours 3 Mn at 1.95–2.43 Å, 1 Mg at 2.10 Å, 2 Ba at 3.23–3.35 Å
O ×1 at 0.4059 0.3422 0.3274; neighbours 3 Mn at 1.88–2.49 Å, 1 Mg at 1.98 Å
O ×1 at 0.2085 0.3272 0.6867; neighbours 3 Mn at 1.87–2.20 Å, 1 Ba at 2.51 Å
O ×1 at 0.8953 0.0264 0.5373; neighbours 3 Mn at 1.98–2.58 Å, 1 Mg at 2.22 Å, 2 Ba at 2.91–3.01 Å
O ×1 at 0.0407 0.6773 0.0285; neighbours 3 Mn at 1.90–2.24 Å, 2 Ba at 2.66–2.70 Å
O ×1 at 0.7641 0.6178 0.4043; neighbours 4 Mn at 1.90–2.60 Å
Volume 161.1 Å³ per formula unit, formation energy -3043 kJ/mol

---

Li2TiSn3P6O24
Space group R3 (No. 146), 108 atoms in the conventional cell
Cell: a = 8.594 Å, c = 21.102 Å
Li ×3 at 0.0000 0.0000 0.0063; neighbours 6 O at 2.18–2.38 Å
Li ×3 at 0.3333 0.6667 0.1659; neighbours 6 O at 2.23–2.26 Å
Ti ×3 at 0.0000 0.0000 0.1428; neighbours 6 O at 1.90–1.96 Å
Sn ×3 at 0.6667 0.3333 0.1917; neighbours 6 O at 1.98–2.02 Å
Sn ×3 at 0.3333 0.6667 0.3075; neighbours 6 O at 2.00–2.04 Å
Sn ×3 at 0.3333 0.6667 0.0247; neighbours 6 O at 1.98–2.02 Å
P ×9 at 0.0015 0.2927 0.2492; neighbours 4 O at 1.51–1.53 Å
P ×9 at 0.3691 0.3293 0.0833; neighbours 4 O at 1.51–1.53 Å
O ×9 at 0.6783 0.1405 0.0229; neighbours 1 P at 1.52 Å, 1 Sn at 2.00 Å
O ×9 at 0.8364 0.3155 0.2536; neighbours 1 P at 1.53 Å, 1 Sn at 2.02 Å, 1 Li at 2.38 Å
O ×9 at 0.1717 0.4774 0.2431; neighbours 1 P at 1.53 Å, 1 Sn at 2.04 Å, 1 Li at 2.23 Å
O ×9 at 0.9968 0.1843 0.1911; neighbours 1 P at 1.53 Å, 1 Ti at 1.90 Å
O ×9 at 0.4702 0.3326 0.1425; neighbours 1 P at 1.51 Å, 1 Sn at 1.98 Å
O ×9 at 0.1805 0.1645 0.0820; neighbours 1 P at 1.53 Å, 1 Ti at 1.96 Å, 1 Li at 2.18 Å
O ×9 at 0.3528 0.4989 0.0871; neighbours 1 P at 1.53 Å, 1 Sn at 2.02 Å, 1 Li at 2.26 Å
O ×9 at 0.8002 0.8031 0.3100; neighbours 1 P at 1.51 Å, 1 Sn at 1.98 Å
Volume 449.9 Å³ per formula unit, formation energy -8667 kJ/mol
Same arrangement of atoms: Mn2CrV3P6O24, Ni3Fe2WP6O24, Mn2FeV3P6O24, Ni2Fe3VP6O24

---

Ag4MgRu4O12
Space group Cm (No. 8), 42 atoms in the conventional cell
Cell: a = 12.400 Å, b = 7.102 Å, c = 7.160 Å, β = 124.65 °
Mg ×2 at 0.2117 0.5000 0.7240; neighbours 5 O at 2.00–2.20 Å
Ag ×2 at 0.9842 0.5000 0.0252; neighbours 6 O at 2.45–2.71 Å
Ag ×4 at 0.7631 0.2966 0.0152; neighbours 5 O at 2.35–2.57 Å
Ag ×2 at 0.9526 0.5000 0.4028; neighbours 6 O at 2.35–2.76 Å
Ru ×2 at 0.0098 0.0000 0.0128; neighbours 6 O at 1.83–2.02 Å
Ru ×4 at 0.7526 0.7440 0.4957; neighbours 6 O at 1.86–2.06 Å
Ru ×2 at 0.0029 0.0000 0.5041; neighbours 6 O at 1.82–2.04 Å
O ×4 at 0.8799 0.7977 0.4298; neighbours 2 Ru at 1.93 Å, 2 Ag at 2.35–2.54 Å
O ×4 at 0.1409 0.1924 0.1723; neighbours 2 Ru at 1.92–1.94 Å, 2 Ag at 2.35–2.71 Å
O ×2 at 0.0607 0.0000 0.8076; neighbours 2 Ru at 1.86–1.90 Å, 2 Ag at 2.52 Å
O ×2 at 0.1790 0.5000 0.4159; neighbours 2 Ru at 1.97 Å, 1 Mg at 2.00 Å, 2 Ag at 2.45–2.76 Å
O ×2 at 0.8149 0.5000 0.5928; neighbours 2 Ru at 1.86 Å, 2 Ag at 2.57–2.72 Å
O ×2 at 0.9689 0.0000 0.2207; neighbours 2 Ru at 1.82 Å
O ×4 at 0.1245 0.7768 0.5792; neighbours 2 Ru at 2.00–2.04 Å, 1 Mg at 2.20 Å, 2 Ag at 2.57–2.63 Å
O ×4 at 0.8626 0.1866 0.8345; neighbours 2 Ru at 2.02–2.06 Å, 1 Mg at 2.05 Å, 2 Ag at 2.37–2.60 Å
Volume 259.3 Å³ per formula unit, formation energy -1537 kJ/mol

---

NiSmO3
Space group P2_1/c (No. 14), 20 atoms in the conventional cell
Cell: a = 5.263 Å, b = 5.483 Å, c = 9.164 Å, β = 125.07 °
Sm ×4 at 0.2643 0.0623 0.2502; neighbours 10 O at 2.29–3.25 Å
Ni ×2 at 0.0000 0.0000 0.5000; neighbours 6 O at 1.89–1.92 Å
Ni ×2 at 0.5000 0.5000 0.5000; neighbours 6 O at 1.98–2.02 Å
O ×4 at 0.2383 0.7097 0.5463; neighbours 2 Ni at 1.92–2.02 Å, 3 Sm at 2.33–2.60 Å
O ×4 at 0.6623 0.8051 0.4555; neighbours 2 Ni at 1.91–2.02 Å, 3 Sm at 2.32–2.60 Å
O ×4 at 0.8443 0.5220 0.7566; neighbours 2 Ni at 1.89–1.98 Å, 4 Sm at 2.29–3.25 Å
Volume 54.1 Å³ per formula unit, formation energy -1205 kJ/mol